## Crystal structure (calculated, machine-learned potential, ±0.03 eV/atom)

MgCoGe2O6
Space group P2_1/c (No. 14), 40 atoms in the conventional cell
Cell: a = 9.694 Å, b = 8.924 Å, c = 5.348 Å, β = 103.99 °
Mg ×4 at 0.2429 0.5090 0.4465; neighbours 6 O at 2.00–2.25 Å
Co ×4 at 0.2462 0.3437 0.9548; neighbours 6 O at 2.03–2.16 Å
Ge ×4 at 0.0576 0.6614 0.8326; neighbours 4 O at 1.70–1.80 Å
Ge ×4 at 0.4575 0.6566 0.2524; neighbours 4 O at 1.71–1.78 Å
O ×4 at 0.3851 0.7090 0.5162; neighbours 2 Ge at 1.76–1.78 Å, 1 Mg at 2.23 Å
O ×4 at 0.1127 0.6780 0.1772; neighbours 2 Ge at 1.80 Å, 1 Mg at 2.25 Å
O ×4 at 0.3743 0.0132 0.6998; neighbours 1 Ge at 1.71 Å, 1 Co at 2.03 Å, 1 Mg at 2.05 Å
O ×4 at 0.1394 0.9868 0.2277; neighbours 1 Ge at 1.70 Å, 1 Mg at 2.00 Å, 1 Co at 2.06 Å
O ×4 at 0.8730 0.6617 0.7595; neighbours 1 Ge at 1.74 Å, 1 Mg at 2.05 Å, 2 Co at 2.13–2.16 Å
O ×4 at 0.6410 0.6593 0.3289; neighbours 1 Ge at 1.73 Å, 2 Co at 2.07–2.15 Å, 1 Mg at 2.08 Å
Volume 112.2 Å³ per formula unit, formation energy -2.116 eV/atom